## Crystal structures (computed, machine-learned potential, ±0.05 eV per atom)

### NaNO
Space group P2_1/c (No. 14), 24 atoms in the conventional cell
Cell: a = 5.083 Å, b = 9.107 Å, c = 6.030 Å, β = 98.72 °
Na ×4; neighbours 4 O at 2.33–2.40 Å
Na ×4; neighbours 6 O at 2.33–2.78 Å
N ×4; neighbours 1 N at 1.27 Å, 1 O at 1.34 Å
N ×4; neighbours 1 N at 1.27 Å, 1 O at 1.34 Å
O ×4; neighbours 1 N at 1.34 Å, 5 Na at 2.33–2.76 Å
O ×4; neighbours 1 N at 1.34 Å, 5 Na at 2.33–2.78 Å
Volume 34.5 Å³ per formula unit, formation energy -2.40 eV per formula unit

### CN2S
Space group P2_1/c (No. 14), 16 atoms in the conventional cell
Cell: a = 3.757 Å, b = 5.467 Å, c = 13.985 Å, β = 100.63 °
C ×4; neighbours 1 N at 1.16 Å, 1 S at 1.91 Å
S ×4; neighbours 1 N at 1.46 Å, 1 C at 1.91 Å
N ×4; neighbours 1 S at 1.46 Å
N ×4; neighbours 1 C at 1.16 Å
Volume 70.6 Å³ per formula unit, formation energy 4.45 eV per formula unit

### Mg6ZrSn
Space group Amm2 (No. 38), 16 atoms in the conventional cell
Cell: a = 5.115 Å, b = 6.108 Å, c = 11.267 Å
Mg ×4; neighbours 8 Mg at 3.04–3.16 Å, 2 Zr at 3.18–3.23 Å, 2 Sn at 3.18–3.23 Å
Mg ×4; neighbours 8 Mg at 2.95–3.24 Å, 2 Zr at 3.14 Å, 2 Sn at 3.18 Å
Mg ×2; neighbours 10 Mg at 3.05–3.21 Å, 2 Zr at 3.11 Å
Mg ×2; neighbours 10 Mg at 3.05–3.24 Å, 2 Sn at 3.13 Å
Zr ×2; neighbours 2 Sn at 3.05 Å, 10 Mg at 3.11–3.23 Å
Sn ×2; neighbours 2 Zr at 3.05 Å, 10 Mg at 3.13–3.23 Å
Volume 176.0 Å³ per formula unit, formation energy -0.49 eV per formula unit

### MgAl2O4
Space group Cmcm (No. 63), 28 atoms in the conventional cell
Cell: a = 2.764 Å, b = 9.136 Å, c = 9.332 Å
Mg ×4; neighbours 8 O at 2.01–2.55 Å
Al ×8; neighbours 6 O at 1.83–1.97 Å
O ×8; neighbours 3 Al at 1.89–1.92 Å, 2 Mg at 2.19 Å
O ×4; neighbours 2 Al at 1.83 Å, 2 Mg at 2.01 Å
O ×4; neighbours 4 Al at 1.97 Å, 2 Mg at 2.55 Å
Volume 58.9 Å³ per formula unit, formation energy -23.32 eV per formula unit

### NaP15
Space group P-1 (No. 2), 32 atoms in the conventional cell
Cell: a = 6.897 Å, b = 9.005 Å, c = 11.386 Å, α = 92.32 °, β = 100.08 °, γ = 106.30 °
Na ×2; neighbours 6 P at 2.95–3.24 Å, 1 Na at 4.09 Å
P ×2; neighbours 3 P at 2.20–2.29 Å
P ×2; neighbours 3 P at 2.19–2.23 Å
P ×2; neighbours 3 P at 2.16–2.22 Å, 1 Na at 3.23 Å
P ×2; neighbours 3 P at 2.22–2.28 Å, 1 Na at 2.96 Å
P ×2; neighbours 3 P at 2.19–2.24 Å
P ×2; neighbours 3 P at 2.22–2.28 Å, 1 Na at 3.01 Å
P ×2; neighbours 3 P at 2.19–2.23 Å, 1 Na at 3.24 Å
P ×2; neighbours 3 P at 2.16–2.22 Å
P ×2; neighbours 3 P at 2.19–2.24 Å
P ×2; neighbours 3 P at 2.20–2.29 Å
P ×2; neighbours 3 P at 2.19–2.22 Å
P ×2; neighbours 2 P at 2.16 Å, 2 Na at 2.95–3.01 Å
P ×2; neighbours 3 P at 2.19–2.22 Å
P ×2; neighbours 3 P at 2.19–2.24 Å
P ×2; neighbours 3 P at 2.19–2.24 Å
Volume 332.6 Å³ per formula unit, formation energy -1.52 eV per formula unit

### Rb2Tb3AlF16
Space group Cmcm (No. 63), 88 atoms in the conventional cell
Cell: a = 7.512 Å, b = 13.043 Å, c = 12.342 Å
Rb ×8; neighbours 12 F at 3.02–3.39 Å
Tb ×8; neighbours 9 F at 2.19–2.28 Å
Tb ×4; neighbours 9 F at 2.25–2.36 Å
Al ×4; neighbours 6 F at 1.78 Å
F ×8; neighbours 2 Tb at 2.23–2.36 Å, 2 Rb at 3.05 Å
F ×8; neighbours 1 Al at 1.78 Å, 1 Tb at 2.25 Å, 1 Rb at 3.33 Å
F ×16; neighbours 2 Tb at 2.20–2.29 Å, 2 Rb at 3.02–3.06 Å
F ×16; neighbours 1 Al at 1.80 Å, 1 Tb at 2.19 Å, 1 Rb at 3.39 Å
F ×4; neighbours 2 Tb at 2.28 Å, 2 Rb at 3.05 Å
F ×4; neighbours 3 Tb at 2.22–2.25 Å
F ×8; neighbours 2 Tb at 2.23 Å, 2 Rb at 3.06–3.08 Å
Volume 302.3 Å³ per formula unit, formation energy -84.29 eV per formula unit

## Crystal structures (±0.05 eV/atom)

### B4H5
Space group P2_1/c (No. 14), 144 atoms in the conventional cell
Cell: a = 5.715 Å, b = 13.237 Å, c = 16.582 Å, β = 99.60 °
B ×4 at 0.3043 0.1948 0.9960; neighbours 2 H at 1.18–1.30 Å, 4 B at 1.78–1.82 Å
B ×4 at 0.2878 0.3993 0.0510; neighbours 3 H at 1.18–1.35 Å, 3 B at 1.73–1.79 Å
B ×4 at 0.4224 0.3185 0.9902; neighbours 3 H at 1.18–1.36 Å, 3 B at 1.73–1.78 Å
B ×4 at 0.1215 0.3076 0.9927; neighbours 1 H at 1.18 Å, 5 B at 1.73–1.82 Å
B ×4 at 0.0833 0.3276 0.0985; neighbours 2 H at 1.18–1.30 Å, 4 B at 1.78–1.82 Å
B ×4 at 0.2936 0.9978 0.1169; neighbours 2 H at 1.18–1.30 Å, 4 B at 1.76–1.90 Å
B ×4 at 0.0715 0.2022 0.0553; neighbours 1 H at 1.18 Å, 5 B at 1.71–1.80 Å
B ×4 at 0.4531 0.9765 0.2174; neighbours 1 H at 1.18 Å, 5 B at 1.72–1.79 Å
B ×4 at 0.3231 0.1377 0.0961; neighbours 6 B at 1.70–1.90 Å
B ×4 at 0.1975 0.2191 0.1554; neighbours 1 H at 1.31 Å, 5 B at 1.70–1.78 Å
B ×4 at 0.3022 0.1869 0.2573; neighbours 2 H at 1.18–1.34 Å, 4 B at 1.75–1.99 Å
B ×4 at 0.5492 0.0698 0.1526; neighbours 1 H at 1.18 Å, 5 B at 1.72–1.79 Å
B ×4 at 0.4961 0.1951 0.1835; neighbours 1 H at 1.19 Å, 5 B at 1.72–1.79 Å
B ×4 at 0.5355 0.0993 0.2572; neighbours 1 H at 1.19 Å, 5 B at 1.75–1.79 Å
B ×4 at 0.2827 0.0402 0.2821; neighbours 2 H at 1.18–1.31 Å, 4 B at 1.75–1.99 Å
B ×4 at 0.1503 0.9635 0.1997; neighbours 3 H at 1.18–1.35 Å, 3 B at 1.72–1.77 Å
H ×4 at 0.5155 0.2302 0.0223; neighbours 2 B at 1.30–1.36 Å
H ×4 at 0.2798 0.3734 0.1294; neighbours 2 B at 1.30–1.35 Å
H ×4 at 0.5118 0.3678 0.0593; neighbours 2 B at 1.33 Å
H ×4 at 0.9759 0.3290 0.9359; neighbours 1 B at 1.18 Å
H ×4 at 0.9188 0.3730 0.1144; neighbours 1 B at 1.18 Å
H ×4 at 0.2833 0.4879 0.0430; neighbours 1 B at 1.18 Å
H ×4 at 0.5224 0.3473 0.9380; neighbours 1 B at 1.18 Å
H ×4 at 0.3040 0.1439 0.9373; neighbours 1 B at 1.18 Å
H ×4 at 0.0853 0.1836 0.2120; neighbours 2 B at 1.31–1.34 Å
H ×4 at 0.0654 0.0375 0.2416; neighbours 2 B at 1.31–1.34 Å
H ×4 at 0.0776 0.0137 0.1293; neighbours 2 B at 1.30–1.35 Å
H ×4 at 0.2823 0.9421 0.0607; neighbours 1 B at 1.18 Å
H ×4 at 0.8875 0.1607 0.0355; neighbours 1 B at 1.18 Å
H ×4 at 0.6402 0.2597 0.1819; neighbours 1 B at 1.19 Å
H ×4 at 0.6958 0.1058 0.3126; neighbours 1 B at 1.19 Å
H ×4 at 0.7187 0.0506 0.1229; neighbours 1 B at 1.18 Å
H ×4 at 0.2669 0.0190 0.3502; neighbours 1 B at 1.18 Å
H ×4 at 0.0297 0.8916 0.2026; neighbours 1 B at 1.18 Å
H ×4 at 0.5773 0.9063 0.2374; neighbours 1 B at 1.18 Å
H ×4 at 0.2880 0.2426 0.3119; neighbours 1 B at 1.18 Å
Volume 77.3 Å³ per formula unit, formation energy -0.052 eV/atom

---

### Li5Cr2Fe3O10
Space group P-1 (No. 2), 20 atoms in the conventional cell
Cell: a = 5.032 Å, b = 5.033 Å, c = 7.710 Å, α = 71.50 °, β = 71.62 °, γ = 80.05 °
Li ×2 at 0.2165 0.5039 0.5820; neighbours 6 O at 2.04–2.27 Å
Li ×2 at 0.3828 0.4821 0.2311; neighbours 6 O at 1.97–2.40 Å
Li ×1 at 0.5000 0.0000 0.5000; neighbours 6 O at 2.05–2.19 Å
Cr ×2 at 0.0962 0.9930 0.3099; neighbours 6 O at 1.93–2.08 Å
Fe ×2 at 0.6841 0.9949 0.1159; neighbours 6 O at 1.91–2.14 Å
Fe ×1 at 0.0000 0.5000 0.0000; neighbours 6 O at 1.99–2.04 Å
O ×2 at 0.0495 0.7616 0.1414; neighbours 3 Fe at 2.03–2.14 Å, 1 Cr at 2.08 Å, 2 Li at 2.14–2.27 Å
O ×2 at 0.1357 0.2285 0.4549; neighbours 2 Cr at 1.93 Å, 4 Li at 1.99–2.09 Å
O ×2 at 0.3339 0.2327 0.0591; neighbours 3 Fe at 2.04–2.06 Å, 1 Cr at 2.05 Å, 2 Li at 2.18–2.40 Å
O ×2 at 0.2314 0.7503 0.7653; neighbours 2 Fe at 1.96–1.99 Å, 1 Cr at 2.03 Å, 3 Li at 2.09–2.19 Å
O ×2 at 0.4456 0.7652 0.3388; neighbours 1 Fe at 1.91 Å, 1 Cr at 1.96 Å, 4 Li at 1.97–2.10 Å
Volume 175.1 Å³ per formula unit, formation energy -2.115 eV/atom

---

### TlAlS2O8
Space group P-3 (No. 147), 12 atoms in the conventional cell
Cell: a = 4.712 Å, c = 8.282 Å
Al ×1 at 0.0000 0.0000 0.0000; neighbours 6 O at 1.87 Å
Tl ×1 at 0.0000 0.0000 0.5000; neighbours 6 O at 2.93 Å
S ×2 at 0.6667 0.3333 0.8061; neighbours 4 O at 1.45–1.47 Å
O ×6 at 0.7195 0.0686 0.8659; neighbours 1 S at 1.47 Å, 1 Al at 1.87 Å
O ×2 at 0.6667 0.3333 0.6314; neighbours 1 S at 1.45 Å, 3 Tl at 2.93 Å
Volume 159.2 Å³ per formula unit, formation energy -1.957 eV/atom